Relaxed crystal structures (computed, from a machine-learned potential, ±0.03 eV per atom)

Cs2LiTaCl6
Space group Fm-3m (No. 225), 40 atoms in the conventional cell
Cell: a = 10.134 Å
Cs ×8 at 0.2500 0.2500 0.7500; neighbours 12 Cl at 3.58 Å
Li ×4 at 0.0000 0.0000 0.5000; neighbours 6 Cl at 2.59 Å
Ta ×4 at 0.5000 0.0000 0.5000; neighbours 6 Cl at 2.48 Å
Cl ×24 at 0.2449 0.5000 0.5000; neighbours 1 Ta at 2.48 Å, 1 Li at 2.59 Å, 4 Cs at 3.58 Å
Volume 260.2 Å³ per formula unit, formation energy -19.11 eV per formula unit

---

Cs2LiTmCl6
Space group Fm-3m (No. 225), 40 atoms in the conventional cell
Cell: a = 10.314 Å
Cs ×8 at 0.7500 0.2500 0.2500; neighbours 12 Cl at 3.65 Å
Li ×4 at 0.5000 0.0000 0.0000; neighbours 6 Cl at 2.57 Å
Tm ×4 at 0.5000 0.0000 0.5000; neighbours 6 Cl at 2.59 Å
Cl ×24 at 0.2511 0.0000 0.0000; neighbours 1 Li at 2.57 Å, 1 Tm at 2.59 Å, 4 Cs at 3.65 Å
Volume 274.3 Å³ per formula unit, formation energy -24.92 eV per formula unit